# Relaxed crystal structures (calculated, ±0.05 eV/atom)

Na2AuHg
Space group Fmmm (No. 69), 16 atoms in the conventional cell
Cell: a = 6.990 Å, b = 7.024 Å, c = 7.164 Å
Na ×8 at 0.7500 0.7500 0.7500
Hg ×4 at 0.0000 0.5000 0.5000
Au ×4 at 0.5000 0.0000 0.0000
Volume 87.9 Å³ per formula unit, formation energy -0.171 eV/atom

PmAu2Hg
Space group Fm-3m (No. 225), 16 atoms in the conventional cell
Cell: a = 6.949 Å
Pm ×4 at 0.5000 0.5000 0.5000
Hg ×4 at 0.0000 0.0000 0.0000
Au ×8 at 0.7500 0.7500 0.7500
Volume 83.9 Å³ per formula unit, formation energy -0.618 eV/atom

ScAu2Hg
Space group Fm-3m (No. 225), 16 atoms in the conventional cell
Cell: a = 6.636 Å
Sc ×4 at 0.5000 0.5000 0.5000
Hg ×4 at 0.5000 0.0000 0.5000
Au ×8 at 0.2500 0.2500 0.7500
Volume 73.1 Å³ per formula unit, formation energy -0.539 eV/atom